## Crystal structure (calculated, ±0.7 kcal/mol per atom)

### Co2Zr6O
Space group Cm (No. 8), 18 atoms in the conventional cell
Cell: a = 11.168 Å, b = 3.246 Å, c = 9.170 Å, β = 90.30 °
Zr ×2 at 0.9162 0.0000 0.2610
Zr ×2 at 0.5836 0.5000 0.7462
Zr ×2 at 0.8662 0.5000 0.9318
Zr ×2 at 0.6448 0.0000 0.0622
Zr ×2 at 0.8646 0.5000 0.5585
Zr ×2 at 0.6335 0.0000 0.4494
Co ×2 at 0.7190 0.5000 0.2637
Co ×2 at 0.7673 0.0000 0.7455
O ×2 at 0.9693 0.5000 0.1207
Volume 166.2 Å³ per formula unit, formation energy -153 kcal/mol